## CaCdN4O12 polymorphs (calculated, ±7 meV/atom)

a) P3_121, 269.4 Å³ per formula unit, energy above the lowest 0 meV/atom
   Ca: 8 O at 2.39–2.73 Å
   Cd: 8 O at 2.32–2.54 Å
   N: 2 to 3 O at 1.22–1.29 Å
   O: 0 to 1 N at 1.22–1.29 Å, 0 to 1 Cd at 2.32–2.54 Å, 0 to 1 Ca at 2.39–2.73 Å

b) P3_221, 269.8 Å³ per formula unit, energy above the lowest 0 meV/atom
   Ca: 8 O at 2.39–2.73 Å
   Cd: 8 O at 2.33–2.54 Å
   N: 2 to 3 O at 1.22–1.29 Å
   O: 0 to 1 N at 1.22–1.29 Å, 0 to 1 Cd at 2.33–2.54 Å, 0 to 1 Ca at 2.39–2.73 Å

* * *

## CaCl2O6 polymorphs

1) C2/c, 124.1 Å³ per formula unit, relative energy 19 meV/atom; a = 11.078 Å, b = 7.456 Å, c = 7.648 Å, β = 128.2 °
   Ca: 10 O at 2.49–2.77 Å, 4 Cl at 3.29–3.58 Å
   Cl: 3 O at 1.47–1.50 Å, 2 Ca at 3.29–3.58 Å
   O: 1 Cl at 1.47–1.50 Å, 1 to 2 Ca at 2.49–2.77 Å

2) Fdd2, 120.1 Å³ per formula unit, relative energy 0 meV/atom; a = 11.302 Å, b = 11.908 Å, c = 7.141 Å
   Ca: 8 O at 2.40–2.55 Å, 4 Cl at 3.49–3.53 Å
   Cl: 3 O at 1.47–1.50 Å, 2 Ca at 3.49–3.53 Å
   O: 1 Cl at 1.47–1.50 Å, 1 to 2 Ca at 2.40–2.55 Å

3) P2_1/c, 126.5 Å³ per formula unit, relative energy 1 meV/atom; a = 6.957 Å, b = 10.320 Å, c = 8.595 Å, β = 124.9 °
   Ca: 8 O at 2.36–2.65 Å, 3 Cl at 3.23–3.60 Å
   Cl: 3 O at 1.47–1.50 Å, 1 to 2 Ca at 3.23–3.60 Å
   O: 1 Cl at 1.47–1.50 Å, 1 to 2 Ca at 2.36–2.65 Å